# Crystal structures (computed, ±0.05 eV per atom)

### VPtSn
Space group F-43m (No. 216), 12 atoms in the conventional cell
Cell: a = 6.106 Å
V ×4 at 0.0000 0.5000 0.0000; neighbours 4 Pt at 2.64 Å, 6 Sn at 3.05 Å
Sn ×4 at 0.0000 0.0000 0.0000; neighbours 4 Pt at 2.64 Å, 6 V at 3.05 Å
Pt ×4 at 0.2500 0.2500 0.7500; neighbours 4 V at 2.64 Å, 4 Sn at 2.64 Å
Volume 56.9 Å³ per formula unit, formation energy −1.11 eV per formula unit

---

### YPtSn
Space group Pnma (No. 62), 12 atoms in the conventional cell
Cell: a = 7.124 Å, b = 4.510 Å, c = 7.905 Å
Y ×4 at 0.9908 0.7500 0.1981; neighbours 6 Pt at 3.00–3.48 Å, 6 Sn at 3.14–3.29 Å, 6 Y at 3.65–4.51 Å
Sn ×4 at 0.3195 0.7500 0.9153; neighbours 4 Pt at 2.65–2.82 Å, 6 Y at 3.14–3.29 Å
Pt ×4 at 0.7849 0.2500 0.4105; neighbours 4 Sn at 2.65–2.82 Å, 6 Y at 3.00–3.48 Å
Volume 63.5 Å³ per formula unit, formation energy −3.53 eV per formula unit

---

### YPt2Sn
Space group C2/m (No. 12), 16 atoms in the conventional cell
Cell: a = 8.915 Å, b = 4.649 Å, c = 7.970 Å, β = 104.37 °
Y ×2 at 0.5000 0.5000 0.5000; neighbours 10 Pt at 2.83–3.99 Å, 6 Sn at 3.22–3.54 Å, 4 Y at 3.98–4.65 Å
Y ×2 at 0.5000 0.5000 0.0000; neighbours 8 Pt at 2.86–3.50 Å, 6 Sn at 3.16–4.08 Å, 4 Y at 3.98–4.65 Å
Sn ×4 at 0.3460 0.0000 0.7475; neighbours 7 Pt at 2.70–3.36 Å, 6 Y at 3.16–4.08 Å
Pt ×4 at 0.3472 0.0000 0.0863; neighbours 4 Pt at 2.67–3.34 Å, 4 Sn at 2.70–3.36 Å, 5 Y at 2.86–3.99 Å
Pt ×4 at 0.2192 0.5000 0.6051; neighbours 3 Pt at 2.67–2.99 Å, 3 Sn at 2.71–2.72 Å, 4 Y at 2.83–3.50 Å
Volume 80.0 Å³ per formula unit, formation energy −3.57 eV per formula unit

---

### Pt2Zn3Sn2
Space group P6_3/mmc (No. 194), 14 atoms in the conventional cell
Cell: a = 4.323 Å, c = 15.425 Å
Zn ×4 at 0.0000 0.0000 0.6681; neighbours 4 Zn at 2.53–2.80 Å, 4 Pt at 2.59–2.80 Å, 3 Sn at 2.90 Å
Zn ×2 at 0.6667 0.3333 0.2500; neighbours 3 Pt at 2.50 Å, 6 Zn at 2.80 Å
Sn ×4 at 0.6667 0.3333 0.5719; neighbours 4 Pt at 2.73–2.75 Å, 3 Zn at 2.90 Å, 3 Sn at 3.34 Å
Pt ×2 at 0.0000 0.0000 0.5000; neighbours 2 Zn at 2.59 Å, 6 Sn at 2.73 Å
Pt ×2 at 0.6667 0.3333 0.7500; neighbours 9 Zn at 2.50–2.80 Å, 2 Sn at 2.75 Å
Volume 124.8 Å³ per formula unit, formation energy −3.36 eV per formula unit

---

### ZrPtSn
Space group F-43m (No. 216), 12 atoms in the conventional cell
Cell: a = 6.324 Å
Zr ×4 at 0.7500 0.2500 0.7500; neighbours 4 Pt at 2.74 Å, 6 Sn at 3.16 Å
Sn ×4 at 0.7500 0.7500 0.7500; neighbours 4 Pt at 2.74 Å, 6 Zr at 3.16 Å
Pt ×4 at 0.0000 0.0000 0.0000; neighbours 4 Sn at 2.74 Å, 4 Zr at 2.74 Å
Volume 63.2 Å³ per formula unit, formation energy −3.29 eV per formula unit

---

### Sr3Pt2
Space group R-3 (No. 148), 45 atoms in the conventional cell
Cell: a = 9.273 Å, c = 17.604 Å
Sr ×3 at 0.3333 0.6667 0.6667; neighbours 6 Pt at 3.20 Å, 8 Sr at 3.54–3.65 Å
Sr ×6 at 0.0000 0.0000 0.2013; neighbours 6 Pt at 3.03–3.18 Å, 10 Sr at 3.54–4.33 Å
Sr ×18 at 0.2643 0.2510 0.4063; neighbours 5 Pt at 3.12–3.54 Å, 11 Sr at 3.65–4.33 Å
Pt ×18 at 0.4151 0.0216 0.4352; neighbours 1 Pt at 2.91 Å, 8 Sr at 3.03–3.54 Å
Volume 145.7 Å³ per formula unit, formation energy −3.17 eV per formula unit

---

### Sr7Pt3
Space group Pnma (No. 62), 40 atoms in the conventional cell
Cell: a = 7.923 Å, b = 24.114 Å, c = 7.137 Å
Sr ×8 at 0.4581 0.3816 0.1539; neighbours 3 Pt at 3.04–3.48 Å, 12 Sr at 3.77–4.52 Å
Sr ×8 at 0.3313 0.4781 0.6777; neighbours 3 Pt at 3.07–3.24 Å, 11 Sr at 3.67–4.52 Å
Sr ×4 at 0.1746 0.2500 0.1439; neighbours 4 Pt at 3.03–3.97 Å, 12 Sr at 3.89–4.42 Å
Sr ×8 at 0.3206 0.1741 0.6843; neighbours 4 Pt at 3.15–3.22 Å, 10 Sr at 3.66–4.42 Å
Pt ×8 at 0.1219 0.4045 0.9629; neighbours 8 Sr at 3.04–3.97 Å
Pt ×4 at 0.9777 0.7500 0.4661; neighbours 8 Sr at 3.03–3.48 Å
Volume 340.9 Å³ per formula unit, formation energy −5.28 eV per formula unit

---

### Sr4Pt
Space group P-1 (No. 2), 10 atoms in the conventional cell
Cell: a = 7.776 Å, b = 7.894 Å, c = 8.070 Å, α = 66.85 °, β = 88.40 °, γ = 71.37 °
Sr ×2 at 0.3066 0.4594 0.3439; neighbours 2 Pt at 3.03–3.13 Å, 11 Sr at 3.83–4.62 Å
Sr ×2 at 0.8143 0.5386 0.1923; neighbours 2 Pt at 3.03–3.32 Å, 11 Sr at 3.83–4.52 Å
Sr ×2 at 0.1974 0.9913 0.3587; neighbours 2 Pt at 3.10–3.18 Å, 11 Sr at 3.77–4.52 Å
Sr ×2 at 0.2985 0.9313 0.8631; neighbours 1 Pt at 3.01 Å, 11 Sr at 3.83–4.62 Å
Pt ×2 at 0.9615 0.7233 0.4422; neighbours 7 Sr at 3.01–3.32 Å, 1 Pt at 3.12 Å
Volume 214.5 Å³ per formula unit, formation energy −1.59 eV per formula unit